Relaxed crystal structures (computed, ±0.05 eV per atom)

### NbNiSi
Space group Pnma (No. 62), 12 atoms in the conventional cell
Cell: a = 6.208 Å, b = 3.662 Å, c = 7.076 Å
Nb ×4 at 0.5204 0.2500 0.6749
Si ×4 at 0.2783 0.2500 0.1193
Ni ×4 at 0.6504 0.2500 0.0655
Volume 40.2 Å³ per formula unit, formation energy -2.25 eV per formula unit

---

### Nb3Ni8Si
Space group P3m1 (No. 156), 12 atoms in the conventional cell
Cell: a = 4.746 Å, c = 7.677 Å
Nb ×1 at 0.0000 0.0000 0.4496
Nb ×1 at 0.0000 0.0000 0.0679
Nb ×1 at 0.6667 0.3333 0.9167
Si ×1 at 0.6667 0.3333 0.5359
Ni ×1 at 0.3333 0.6667 0.5037
Ni ×1 at 0.3333 0.6667 0.0061
Ni ×3 at 0.1644 0.8356 0.7538
Ni ×3 at 0.5031 0.4969 0.2529
Volume 149.7 Å³ per formula unit, formation energy -2.29 eV per formula unit
Same arrangement of atoms: Hf3Mo8Si, Hf3Mo8Ge